VH10SO10 polymorphs (calculated, ±7 meV/atom)

a) Pmn2_1, 203.8 Å³ per formula unit, relative energy 1 meV/atom
   V: 6 O at 1.59–2.22 Å
   H: 1 O at 0.97 Å
   S: 4 O at 1.46–1.49 Å
   O: 0 to 1 V at 1.59–2.22 Å, 0 to 2 H at 0.97 Å, 0 to 1 S at 1.46–1.49 Å

b) P2_1/c, 201.3 Å³ per formula unit, relative energy 0 meV/atom
   V: 6 O at 1.60–2.18 Å
   H: 1 O at 0.97 Å
   S: 4 O at 1.46–1.51 Å
   O: 0 to 1 V at 1.60–2.18 Å, 0 to 2 H at 0.97 Å, 0 to 1 S at 1.46–1.51 Å

c) P1, 245.1 Å³ per formula unit, relative energy 479 meV/atom
   V: 5 O at 1.60–2.03 Å
   H: 0 to 1 O at 0.97–1.04 Å
   S: 2 O at 1.48–1.61 Å
   O: 0 to 1 V at 1.60–2.03 Å, 0 to 1 O at 1.45–1.46 Å, 0 to 2 H at 0.97–1.04 Å, 0 to 1 S at 1.48–1.61 Å

VH11PO9 polymorphs (±3 kcal/mol)

A) P1, 216.0 Å³ per formula unit, relative energy 0.0 kcal/mol; a = 6.372 Å, b = 11.520 Å, c = 11.775 Å, α = 88.2 °, β = 90.0 °, γ = 90.0 °
   V: 6 O at 1.60–2.16 Å
   P: 4 O at 1.50–1.63 Å
   H: 0 to 1 O at 0.97–0.99 Å, 0 to 1 H at 0.74 Å
   O: 0 to 1 P at 1.50–1.63 Å, 0 to 1 V at 1.60–2.16 Å, 0 to 2 H at 0.97–0.99 Å, 0 to 1 O at 1.44 Å

B) P1, 215.2 Å³ per formula unit, relative energy 0.0 kcal/mol; a = 6.370 Å, b = 11.493 Å, c = 11.758 Å, α = 90.8 °, β = 90.0 °, γ = 90.0 °
   V: 6 O at 1.60–2.16 Å
   P: 4 O at 1.50–1.63 Å
   H: 0 to 1 O at 0.97–0.99 Å, 0 to 1 H at 0.74 Å
   O: 0 to 1 P at 1.50–1.63 Å, 0 to 1 V at 1.60–2.16 Å, 0 to 2 H at 0.97–0.99 Å, 0 to 1 O at 1.44 Å